## Crystal structures (computed, from a machine-learned potential, ±3 kJ/mol per atom)

Hg6InSb4Br7
Space group Pa-3 (No. 205), 72 atoms in the conventional cell
Cell: a = 12.896 Å
In ×4 at 0.5000 0.5000 0.0000; neighbours 6 Br at 2.68 Å
Hg ×24 at 0.4500 0.6835 0.7024; neighbours 2 Sb at 2.64 Å, 2 Br at 3.28–3.30 Å
Sb ×8 at 0.6404 0.6404 0.6404; neighbours 3 Hg at 2.64 Å, 1 Sb at 2.79 Å
Sb ×8 at 0.2651 0.7651 0.7349; neighbours 3 Hg at 2.64 Å, 1 Sb at 2.79 Å
Br ×24 at 0.4499 0.6974 0.9576; neighbours 1 In at 2.68 Å, 2 Hg at 3.28–3.30 Å
Br ×4 at 0.5000 0.5000 0.5000
Volume 536.2 Å³ per formula unit, formation energy -815 kJ/mol
Same arrangement of atoms: Hg6TiAs4Cl7

K2HgN2Br2O12
Space group P2_1/c (No. 14), 38 atoms in the conventional cell
Cell: a = 5.652 Å, b = 13.851 Å, c = 9.088 Å, β = 127.87 °
K ×4 at 0.7676 0.2822 0.7401; neighbours 11 O at 2.73–3.34 Å
Hg ×2 at 0.5000 0.0000 0.5000; neighbours 6 O at 2.26–2.45 Å
Br ×4 at 0.7655 0.6173 0.7697; neighbours 3 O at 1.63–1.66 Å
N ×4 at 0.1414 0.0877 0.1206; neighbours 3 O at 1.23–1.28 Å
O ×4 at 0.0872 0.4381 0.7328; neighbours 1 N at 1.28 Å, 1 Hg at 2.26 Å, 1 K at 2.84 Å
O ×4 at 0.0576 0.6292 0.5241; neighbours 1 N at 1.23 Å, 2 K at 2.73–3.34 Å
O ×4 at 0.6563 0.6290 0.9020; neighbours 1 Br at 1.66 Å, 1 Hg at 2.39 Å, 2 K at 2.85–3.11 Å
O ×4 at 0.6103 0.9308 0.8387; neighbours 1 N at 1.24 Å, 1 K at 2.73 Å
O ×4 at 0.8638 0.1246 0.5720; neighbours 1 Br at 1.66 Å, 1 Hg at 2.45 Å, 2 K at 2.90–3.01 Å
O ×4 at 0.6708 0.7203 0.6591; neighbours 1 Br at 1.63 Å, 3 K at 2.84–3.24 Å
Volume 280.8 Å³ per formula unit, formation energy -997 kJ/mol

K3Hg3S2Br5O6
Space group Pnma (No. 62), 76 atoms in the conventional cell
Cell: a = 22.249 Å, b = 6.121 Å, c = 12.485 Å
K ×4 at 0.8848 0.7500 0.6321; neighbours 5 O at 2.76–3.42 Å, 4 Br at 3.49–3.59 Å
K ×4 at 0.9970 0.2500 0.1266; neighbours 6 O at 2.57–3.43 Å, 4 Br at 3.51–4.07 Å
K ×4 at 0.4908 0.7500 0.1343; neighbours 8 O at 2.77–3.15 Å, 2 Br at 3.43–4.15 Å
Hg ×4 at 0.6812 0.7500 0.8523; neighbours 1 S at 2.41 Å, 5 Br at 2.58–3.40 Å
Hg ×4 at 0.6901 0.2500 0.6194; neighbours 6 Br at 2.45–3.37 Å
Hg ×4 at 0.3084 0.2500 0.6221; neighbours 1 S at 2.38 Å, 5 Br at 2.52–3.19 Å
S ×4 at 0.9201 0.2500 0.4208; neighbours 3 O at 1.47 Å, 1 Hg at 2.41 Å
S ×4 at 0.0865 0.7500 0.1592; neighbours 3 O at 1.46–1.47 Å, 1 Hg at 2.38 Å
Br ×4 at 0.8140 0.2500 0.1277; neighbours 4 Hg at 2.81–3.12 Å, 1 K at 4.07 Å
Br ×4 at 0.6994 0.7500 0.1227; neighbours 3 Hg at 2.46–3.40 Å, 2 K at 3.59 Å
Br ×4 at 0.0801 0.2500 0.8782; neighbours 1 Hg at 2.45 Å, 4 K at 3.43–3.61 Å
Br ×4 at 0.3048 0.7500 0.1107; neighbours 4 Hg at 2.52–3.37 Å, 2 K at 3.52–4.15 Å
Br ×4 at 0.2029 0.2500 0.1366; neighbours 4 Hg at 2.58–3.21 Å, 1 K at 3.49 Å
O ×4 at 0.0370 0.7500 0.6689; neighbours 1 S at 1.47 Å, 4 K at 2.66–3.42 Å
O ×8 at 0.4269 0.0524 0.7224; neighbours 1 S at 1.47 Å, 3 K at 2.76–2.83 Å
O ×8 at 0.5726 0.9482 0.9865; neighbours 1 S at 1.47 Å, 3 K at 2.76–2.86 Å
O ×4 at 0.5545 0.7500 0.4425; neighbours 1 S at 1.46 Å, 3 K at 2.57–3.43 Å
Volume 425.0 Å³ per formula unit, formation energy -2470 kJ/mol

K2HgSbBr6
Space group Fm-3m (No. 225), 40 atoms in the conventional cell
Cell: a = 11.214 Å
K ×8 at 0.7500 0.7500 0.7500; neighbours 12 Br at 3.97 Å
Hg ×4 at 0.5000 0.5000 0.5000; neighbours 6 Br at 2.84 Å
Sb ×4 at 0.0000 0.5000 0.5000; neighbours 6 Br at 2.76 Å
Br ×24 at 0.2464 0.5000 0.5000; neighbours 1 Sb at 2.76 Å, 1 Hg at 2.84 Å, 4 K at 3.97 Å
Volume 352.6 Å³ per formula unit, formation energy -989 kJ/mol
Same arrangement of atoms: K2InAuBr6, Ba2LuRuO6, Rb2CuMoCl6, Rb2BiAuCl6

K2HgScBr6
Space group Fm-3m (No. 225), 40 atoms in the conventional cell
Cell: a = 11.085 Å
K ×8 at 0.2500 0.2500 0.7500; neighbours 12 Br at 3.92 Å
Sc ×4 at 0.0000 0.5000 0.5000; neighbours 6 Br at 2.62 Å
Hg ×4 at 0.0000 0.0000 0.5000; neighbours 6 Br at 2.92 Å
Br ×24 at 0.2367 0.0000 0.0000; neighbours 1 Sc at 2.62 Å, 1 Hg at 2.92 Å, 4 K at 3.92 Å
Volume 340.5 Å³ per formula unit, formation energy -1455 kJ/mol
Same arrangement of atoms: Rb2LiScCl6, Ba2GdReO6, Rb2NaDyCl6, K2TlAgCl6

K2TlHgBr6
Space group Fm-3m (No. 225), 40 atoms in the conventional cell
Cell: a = 11.099 Å
K ×8 at 0.7500 0.7500 0.2500; neighbours 12 Br at 3.92 Å
Tl ×4 at 0.5000 0.5000 0.5000; neighbours 6 Br at 2.81 Å
Hg ×4 at 0.0000 0.5000 0.5000; neighbours 6 Br at 2.74 Å
Br ×24 at 0.7535 0.0000 0.0000; neighbours 1 Hg at 2.74 Å, 1 Tl at 2.81 Å, 4 K at 3.92 Å
Volume 341.8 Å³ per formula unit, formation energy -1025 kJ/mol
Same arrangement of atoms: K2AuMoF6, MgY2TiO6, Rb2CuSbCl6, Cs2RbCeCl6

HgNBr
Space group P4/mmm (No. 123), 3 atoms in the conventional cell
Cell: a = 4.249 Å, c = 4.188 Å
Hg ×1 at 0.5000 0.5000 0.5000; neighbours 2 N at 2.09 Å, 4 Br at 3.00 Å
Br ×1 at 0.0000 0.0000 0.5000; neighbours 4 Hg at 3.00 Å
N ×1 at 0.5000 0.5000 0.0000; neighbours 2 Hg at 2.09 Å
Volume 75.6 Å³ per formula unit, formation energy 338 kJ/mol

Hg5NBr11
Space group Cm (No. 8), 34 atoms in the conventional cell
Cell: a = 12.278 Å, b = 15.259 Å, c = 6.629 Å, β = 118.25 °
Hg ×4 at 0.7960 0.3204 0.2876; neighbours 4 Br at 2.43–3.26 Å
Hg ×4 at 0.1993 0.6861 0.6996; neighbours 5 Br at 2.43–3.38 Å
Hg ×2 at 0.4979 0.5000 0.9914; neighbours 6 Br at 2.42–3.35 Å
Br ×4 at 0.6904 0.3732 0.8948; neighbours 3 Hg at 2.43–3.34 Å
Br ×4 at 0.3033 0.6270 0.0850; neighbours 3 Hg at 2.43–3.35 Å
Br ×4 at 0.9241 0.2934 0.6958; neighbours 3 Hg at 2.44–3.38 Å
Br ×4 at 0.0796 0.7245 0.2965; neighbours 2 Hg at 2.43–3.06 Å
Br ×2 at 0.6534 0.5000 0.3911; neighbours 1 Hg at 2.42 Å
Br ×2 at 0.3446 0.5000 0.5910; neighbours 1 Hg at 2.42 Å
Br ×2 at 0.9954 0.5000 0.4272; neighbours 1 N at 1.80 Å
N ×2 at 0.0199 0.5000 0.1808; neighbours 1 Br at 1.80 Å
Volume 547.0 Å³ per formula unit, formation energy -412 kJ/mol

## Crystal structure (±0.7 kcal/mol per atom)

### Hg2NBr2
Space group P-62m (No. 189), 10 atoms in the conventional cell
Cell: a = 7.020 Å, c = 5.974 Å
Hg ×1 at 0.0000 0.0000 0.5000
Hg ×3 at 0.4997 0.0000 0.0000
Br ×1 at 0.0000 0.0000 0.0000
Br ×3 at 0.3666 0.0000 0.5000
N ×2 at 0.6667 0.3333 0.0000
Volume 127.5 Å³ per formula unit, formation energy 27 kcal/mol